Crystal structure (calculated, machine-learned potential, ±5 kJ/mol per atom)

### Sr2TlPb
Space group Fm-3m (No. 225), 16 atoms in the conventional cell
Cell: a = 8.063 Å
Sr ×8 at 0.7500 0.2500 0.2500; neighbours 4 Pb at 3.49 Å, 4 Tl at 3.49 Å, 6 Sr at 4.03 Å
Tl ×4 at 0.5000 0.0000 0.5000; neighbours 8 Sr at 3.49 Å
Pb ×4 at 0.0000 0.0000 0.5000; neighbours 8 Sr at 3.49 Å
Volume 131.0 Å³ per formula unit, formation energy -233 kJ/mol
Same arrangement of atoms: Pm2RuZn, Ac2HgSi, LiCa2Rh, Tm2TcZn